Crystal structures of MgCu3Ti3NbO12 (calculated, machine-learned potential, ±13 kJ/mol)

a) P1, 204.3 Å³ per formula unit, relative energy 0.0 kJ/mol
   Mg: 6 O at 2.05–2.19 Å
   Ti: 6 O at 1.78–2.13 Å
   Nb: 6 O at 1.87–2.07 Å
   Cu: 4 O at 1.95–2.47 Å
   O: 0 to 2 Cu at 1.95–2.47 Å, 1 to 2 Ti at 1.78–2.13 Å, 0 to 1 Mg at 2.05–2.19 Å, 0 to 1 Nb at 1.87–2.07 Å
b) P-1, 202.3 Å³ per formula unit, relative energy 82.7 kJ/mol
   Mg: 8 O at 2.55–2.57 Å
   Ti: 6 O at 1.93–1.97 Å
   Nb: 6 O at 1.95–1.98 Å
   Cu: 4 O at 1.96–2.04 Å
   O: 1 to 2 Ti at 1.93–1.97 Å, 1 Cu at 1.96–2.04 Å, 0 to 1 Mg at 2.55–2.57 Å, 0 to 1 Nb at 1.95–1.98 Å


Crystal structures of Mg14TiNbO16 (±5 kcal/mol)

A) P4/mmm, 305.8 Å³ per formula unit, energy above the lowest 0.0 kcal/mol; a = 8.485 Å, c = 4.248 Å
   Mg: 6 O at 2.02–2.16 Å
   Ti: 6 O at 2.12–2.18 Å
   Nb: 6 O at 2.12–2.22 Å
   O: 4 to 6 Mg at 2.02–2.16 Å, 0 to 2 Ti at 2.12–2.18 Å, 0 to 2 Nb at 2.12–2.22 Å

B) Pmmm, 305.9 Å³ per formula unit, energy above the lowest 0.9 kcal/mol; a = 4.250 Å, b = 8.484 Å, c = 8.484 Å
   Mg: 6 O at 2.01–2.16 Å
   Ti: 6 O at 2.07–2.21 Å
   Nb: 6 O at 2.12–2.23 Å
   O: 4 to 6 Mg at 2.01–2.16 Å, 0 to 2 Ti at 2.07–2.21 Å, 0 to 2 Nb at 2.12–2.23 Å


Crystal structures of Ti3NbO8 (±8 kJ/mol)

a) P2/m, 127.5 Å³ per formula unit, relative energy 0.0 kJ/mol
   Ti: 6 O at 1.92–1.99 Å
   Nb: 6 O at 1.99–2.03 Å
   O: 1 to 3 Ti at 1.92–1.99 Å, 0 to 2 Nb at 1.99–2.03 Å

b) C2/m, 128.1 Å³ per formula unit, relative energy 0.8 kJ/mol
   Ti: 6 O at 1.92–2.03 Å, 0 to 1 Ti at 2.88 Å
   Nb: 6 O at 1.98–2.03 Å
   O: 0 to 1 Nb at 1.98–2.03 Å, 2 to 3 Ti at 1.92–2.03 Å

c) P6_3mc, 138.7 Å³ per formula unit, relative energy 116.1 kJ/mol
   Ti: 6 O at 1.94–2.02 Å
   Nb: 6 O at 1.95–2.04 Å
   O: 0 to 1 Nb at 1.95–2.04 Å, 2 to 3 Ti at 1.94–2.02 Å


Crystal structures of TiNbO4 (±4 kJ/mol)

A) Cm, 66.3 Å³ per formula unit, energy above the lowest 0.0 kJ/mol; a = 8.958 Å, b = 6.661 Å, c = 7.303 Å, β = 114.0 °
   Ti: 6 O at 1.87–2.16 Å, 0 to 1 Ti at 2.78 Å
   Nb: 6 O at 1.89–2.12 Å, 0 to 1 Nb at 2.78 Å
   O: 1 to 3 Ti at 1.87–2.16 Å, 0 to 2 Nb at 1.89–2.12 Å

B) Cmmm, 65.9 Å³ per formula unit, energy above the lowest 2.4 kJ/mol; a = 6.597 Å, b = 6.739 Å, c = 2.963 Å
   Ti: 6 O at 1.97 Å
   Nb: 6 O at 2.00–2.03 Å
   O: 1 to 2 Ti at 1.97 Å, 1 to 2 Nb at 2.00–2.03 Å

C) I-4m2, 73.5 Å³ per formula unit, energy above the lowest 23.4 kJ/mol; a = 3.898 Å, c = 9.673 Å
   Ti: 6 O at 2.00–2.02 Å
   Nb: 6 O at 1.99 Å
   O: 1 to 2 Nb at 1.99 Å, 1 to 2 Ti at 2.00–2.02 Å